Crystal structures (computed, from a machine-learned potential, ±3 kJ/mol per atom)

### LiCrSnO4
Space group P4_322 (No. 95), 28 atoms in the conventional cell
Cell: a = 5.975 Å, c = 8.374 Å
Li ×4 at 0.5000 0.7321 0.0000; neighbours 6 O at 2.01–2.17 Å
Cr ×4 at 0.0000 0.7436 0.0000; neighbours 6 O at 1.95–2.01 Å
Sn ×4 at 0.7514 0.7514 0.6250; neighbours 4 O at 1.93–1.97 Å
O ×8 at 0.5211 0.7624 0.2508; neighbours 1 Sn at 1.93 Å, 1 Cr at 1.95 Å, 2 Li at 2.01–2.11 Å
O ×8 at 0.7633 0.9826 0.0137; neighbours 1 Sn at 1.97 Å, 2 Cr at 1.98–2.01 Å, 1 Li at 2.17 Å
Volume 74.7 Å³ per formula unit, formation energy -1433 kJ/mol
Same arrangement of atoms: LiCoNbO4, LiMnVO4, LiCrFeO4, LiZnNbO4

### LiCo2NiO6
Space group C2/m (No. 12), 20 atoms in the conventional cell
Cell: a = 12.061 Å, b = 2.790 Å, c = 5.780 Å, β = 104.36 °
Li ×2 at 0.5000 0.5000 0.0000; neighbours 6 O at 2.01–2.15 Å
Co ×4 at 0.6723 0.0000 0.8216; neighbours 6 O at 1.86–1.89 Å
Ni ×2 at 0.5000 0.5000 0.5000; neighbours 6 O at 1.88 Å
O ×4 at 0.5110 0.0000 0.7225; neighbours 2 Ni at 1.88 Å, 1 Co at 1.89 Å, 2 Li at 2.15 Å
O ×4 at 0.6702 0.5000 0.0411; neighbours 3 Co at 1.87–1.89 Å, 1 Li at 2.01 Å
O ×4 at 0.6616 0.5000 0.6054; neighbours 2 Co at 1.86 Å, 1 Ni at 1.89 Å
Volume 94.2 Å³ per formula unit, formation energy -1180 kJ/mol

### InTe
Space group Pm-3m (No. 221), 2 atoms in the conventional cell
Cell: a = 3.797 Å
In ×1 at 0.0000 0.0000 0.0000; neighbours 8 Te at 3.29 Å
Te ×1 at 0.5000 0.5000 0.5000; neighbours 8 In at 3.29 Å
Volume 54.8 Å³ per formula unit, formation energy -26 kJ/mol
Same arrangement of atoms: SrO, RbI, NaCl, TlS